## Relaxed crystal structures (calculated, from a machine-learned potential, ±3 kJ/mol per atom)

### CoO
Space group F-43m (No. 216), 8 atoms in the conventional cell
Cell: a = 4.554 Å
Co ×4 at 0.2500 0.2500 0.2500; neighbours 4 O at 1.97 Å
O ×4 at 0.0000 0.5000 0.5000; neighbours 4 Co at 1.97 Å
Volume 23.6 Å³ per formula unit, formation energy -230 kJ/mol

### CoO
Space group P1 (No. 1), 80 atoms in the conventional cell
Cell: a = 9.538 Å, b = 9.715 Å, c = 10.746 Å, α = 96.58 °, β = 100.15 °, γ = 96.48 °
Co: neighbours 3 to 5 O at 1.83–2.41 Å, 0 to 1 Co at 2.58 Å
O: neighbours 3 to 5 Co at 1.83–2.41 Å
Volume 24.1 Å³ per formula unit, formation energy -186 kJ/mol

### Co15O28
Space group P-1 (No. 2), 43 atoms in the conventional cell
Cell: a = 7.351 Å, b = 7.872 Å, c = 8.359 Å, α = 103.22 °, β = 104.14 °, γ = 106.36 °
Co ×2 at 0.1413 0.9279 0.5698; neighbours 6 O at 1.84–1.93 Å
Co ×2 at 0.4260 0.7851 0.7118; neighbours 6 O at 1.84–1.94 Å
Co ×2 at 0.0871 0.2291 0.7816; neighbours 6 O at 1.84–1.89 Å
Co ×2 at 0.6975 0.6280 0.8586; neighbours 6 O at 1.84–1.90 Å
Co ×2 at 0.2130 0.6413 0.3551; neighbours 6 O at 1.86 Å
Co ×2 at 0.6282 0.9182 0.0748; neighbours 6 O at 1.84–1.90 Å
Co ×1 at 0.0000 0.5000 0.0000; neighbours 6 O at 1.87–1.90 Å
Co ×1 at 0.5000 0.5000 0.5000; neighbours 6 O at 1.86 Å
Co ×1 at 0.0000 0.0000 0.0000; neighbours 6 O at 2.04–2.07 Å
O ×2 at 0.0969 0.9934 0.7898; neighbours 4 Co at 1.89–2.05 Å
O ×2 at 0.3716 0.8428 0.9221; neighbours 3 Co at 1.84–1.88 Å
O ×2 at 0.1631 0.6964 0.5673; neighbours 3 Co at 1.84–1.88 Å
O ×2 at 0.0310 0.2675 0.9935; neighbours 4 Co at 1.89–2.07 Å
O ×2 at 0.1845 0.8705 0.3594; neighbours 3 Co at 1.84–1.88 Å
O ×2 at 0.0545 0.4542 0.7904; neighbours 3 Co at 1.84–1.87 Å
O ×2 at 0.6984 0.8712 0.8694; neighbours 4 Co at 1.89–2.04 Å
O ×2 at 0.5889 0.9827 0.2868; neighbours 3 Co at 1.84–1.88 Å
O ×2 at 0.4396 0.5496 0.7070; neighbours 3 Co at 1.84–1.88 Å
O ×2 at 0.3519 0.3145 0.9305; neighbours 3 Co at 1.87 Å
O ×2 at 0.4789 0.7320 0.5037; neighbours 3 Co at 1.85–1.87 Å
O ×2 at 0.8737 0.8378 0.4299; neighbours 3 Co at 1.84–1.88 Å
O ×2 at 0.7322 0.4039 0.8540; neighbours 3 Co at 1.85–1.87 Å
O ×2 at 0.2377 0.4107 0.3467; neighbours 3 Co at 1.86 Å
Volume 426.4 Å³ per formula unit, formation energy -4003 kJ/mol

### CoO2
Space group C2/c (No. 15), 12 atoms in the conventional cell
Cell: a = 2.797 Å, b = 4.845 Å, c = 9.296 Å, β = 90.36 °
Co ×4 at 0.5000 0.5000 0.0000; neighbours 6 O at 1.86 Å
O ×8 at 0.5018 0.8331 0.1005; neighbours 3 Co at 1.86 Å
Volume 31.5 Å³ per formula unit, formation energy -255 kJ/mol

### CoO2
Space group P-3m1 (No. 164), 3 atoms in the conventional cell
Cell: a = 2.798 Å, c = 4.280 Å
Co ×1 at 0.0000 0.0000 0.5000; neighbours 6 O at 1.87 Å
O ×2 at 0.3333 0.6667 0.2817; neighbours 3 Co at 1.87 Å
Volume 29.0 Å³ per formula unit, formation energy -259 kJ/mol

### Co2O3
Space group Cmcm (No. 63), 40 atoms in the conventional cell
Cell: a = 2.837 Å, b = 9.081 Å, c = 15.567 Å
Co ×8 at 0.0000 0.3663 0.5408; neighbours 6 O at 1.83–1.97 Å
Co ×8 at 0.5000 0.4028 0.1475; neighbours 6 O at 1.75–2.46 Å
O ×4 at 0.0000 0.0000 0.0000; neighbours 6 Co at 1.97–2.46 Å
O ×8 at 0.5000 0.0388 0.3554; neighbours 3 Co at 1.83–1.88 Å
O ×8 at 0.0000 0.2670 0.4315; neighbours 5 Co at 1.91–2.25 Å
O ×4 at 0.5000 0.3239 0.2500; neighbours 2 Co at 1.75 Å
Volume 50.1 Å³ per formula unit, formation energy -470 kJ/mol